# Relaxed crystal structures (calculated, ±0.05 eV per atom)

CrMn3P4
Space group Pm (No. 6), 8 atoms in the conventional cell
Cell: a = 5.279 Å, b = 3.144 Å, c = 5.906 Å, β = 90.14 °
Mn ×1; neighbours 6 P at 2.29–2.42 Å, 2 Cr at 2.72 Å, 4 Mn at 2.79–3.14 Å
Mn ×1; neighbours 6 P at 2.28–2.39 Å, 4 Mn at 2.72–3.14 Å, 2 Cr at 2.79 Å
Mn ×1; neighbours 6 P at 2.28–2.41 Å, 6 Mn at 2.72–3.14 Å
Cr ×1; neighbours 6 P at 2.28–2.40 Å, 4 Mn at 2.72–2.79 Å, 2 Cr at 3.14 Å
P ×1; neighbours 5 Mn at 2.29–2.39 Å, 1 Cr at 2.40 Å
P ×1; neighbours 1 Cr at 2.28 Å, 5 Mn at 2.33–2.42 Å
P ×1; neighbours 4 Mn at 2.28–2.39 Å, 2 Cr at 2.35 Å
P ×1; neighbours 4 Mn at 2.28–2.41 Å, 2 Cr at 2.38 Å
Volume 98.0 Å³ per formula unit, formation energy -4.64 eV per formula unit

BaIr2B2
Space group I4/mmm (No. 139), 10 atoms in the conventional cell
Cell: a = 3.919 Å, c = 11.264 Å
Ba ×2; neighbours 10 B at 3.43–3.61 Å, 8 Ir at 3.43 Å, 4 Ba at 3.92 Å
B ×4; neighbours 4 Ir at 2.11 Å, 5 Ba at 3.43–3.61 Å
Ir ×4; neighbours 4 B at 2.11 Å, 4 Ir at 2.77 Å, 4 Ba at 3.43 Å
Volume 86.5 Å³ per formula unit, formation energy -2.23 eV per formula unit

Li2Fe5F17
Space group Cmc2_1 (No. 36), 192 atoms in the conventional cell
Cell: a = 7.382 Å, b = 24.776 Å, c = 14.722 Å
Li ×4; neighbours 4 F at 2.02 Å
Li ×4; neighbours 4 F at 1.94–1.98 Å
Li ×4; neighbours 4 F at 1.90–2.06 Å
Li ×4; neighbours 4 F at 1.89–1.94 Å
Fe ×8; neighbours 6 F at 1.83–2.03 Å
Fe ×8; neighbours 6 F at 1.82–1.97 Å
Fe ×8; neighbours 6 F at 1.90–1.99 Å
Fe ×8; neighbours 6 F at 1.80–2.01 Å
Fe ×8; neighbours 6 F at 1.87–2.02 Å
F ×8; neighbours 1 Fe at 1.83 Å, 1 Li at 1.90 Å
F ×8; neighbours 1 Fe at 1.82 Å, 1 Li at 1.89 Å
F ×8; neighbours 2 Fe at 1.99–2.01 Å, 1 Li at 2.02 Å
F ×8; neighbours 2 Fe at 1.93 Å
F ×8; neighbours 2 Fe at 1.88–1.97 Å
F ×8; neighbours 2 Fe at 1.96–2.03 Å, 1 Li at 2.02 Å
F ×8; neighbours 2 Fe at 1.90–1.97 Å
F ×8; neighbours 2 Fe at 1.90–1.97 Å
F ×8; neighbours 1 Fe at 1.80 Å, 1 Li at 1.94 Å
F ×8; neighbours 1 Fe at 1.87 Å, 2 Li at 1.94–2.06 Å
F ×8; neighbours 2 Fe at 1.92–1.94 Å
F ×8; neighbours 2 Fe at 1.93–2.02 Å, 1 Li at 1.98 Å
F ×4; neighbours 2 Fe at 1.94 Å
F ×4; neighbours 2 Fe at 1.92 Å
F ×4; neighbours 2 Fe at 1.93 Å
F ×4; neighbours 2 Fe at 1.91 Å
F ×4; neighbours 2 Fe at 1.95 Å
F ×4; neighbours 2 Fe at 1.92 Å
F ×4; neighbours 2 Fe at 1.92 Å
F ×4; neighbours 2 Fe at 1.92 Å
F ×4; neighbours 2 Fe at 1.92 Å
F ×4; neighbours 2 Fe at 1.93 Å
Volume 336.6 Å³ per formula unit, formation energy -62.95 eV per formula unit

KMn2O4
Space group P1 (No. 1), 14 atoms in the conventional cell
Cell: a = 2.916 Å, b = 6.515 Å, c = 10.206 Å, α = 80.41 °, β = 88.49 °, γ = 77.39 °
K ×1; neighbours 6 O at 2.66–2.74 Å
K ×1; neighbours 6 O at 2.65–2.72 Å
Mn ×1; neighbours 6 O at 1.89–2.16 Å
Mn ×1; neighbours 6 O at 1.88–1.97 Å
Mn ×1; neighbours 6 O at 1.87–1.95 Å
Mn ×1; neighbours 6 O at 1.93–2.23 Å
O ×1; neighbours 3 Mn at 1.93–1.98 Å, 1 K at 2.65 Å
O ×1; neighbours 3 Mn at 1.93 Å, 1 K at 2.68 Å
O ×1; neighbours 3 Mn at 1.94–1.97 Å, 2 K at 2.72 Å
O ×1; neighbours 3 Mn at 1.88–2.16 Å, 2 K at 2.66 Å
O ×1; neighbours 3 Mn at 1.91–2.21 Å, 2 K at 2.70 Å
O ×1; neighbours 3 Mn at 1.94 Å, 2 K at 2.68–2.70 Å
O ×1; neighbours 3 Mn at 1.87–2.13 Å, 1 K at 2.67 Å
O ×1; neighbours 3 Mn at 1.90–2.23 Å, 1 K at 2.68 Å
Volume 93.3 Å³ per formula unit, formation energy -13.80 eV per formula unit

# Relaxed crystal structures (±0.03 eV per atom)

WO2F
Space group Imma (No. 74), 16 atoms in the conventional cell
Cell: a = 5.520 Å, b = 7.509 Å, c = 5.523 Å
W ×4 at 0.5000 0.7500 0.0286; neighbours 4 O at 1.84–1.88 Å, 2 F at 2.07 Å
O ×4 at 0.5000 0.5000 0.0000; neighbours 2 W at 1.88 Å
O ×4 at 0.7500 0.2500 0.7500; neighbours 2 W at 1.84 Å
F ×4 at 0.2500 0.7500 0.7500; neighbours 2 W at 2.07 Å
Volume 57.2 Å³ per formula unit, formation energy -9.21 eV per formula unit

Li2CoMn3O8
Space group P2/m (No. 10), 28 atoms in the conventional cell
Cell: a = 5.749 Å, b = 5.712 Å, c = 8.123 Å, β = 90.64 °
Li ×2 at 0.7541 0.0000 0.1214; neighbours 4 O at 1.92–2.01 Å
Li ×2 at 0.2570 0.5000 0.6213; neighbours 4 O at 1.91–1.96 Å
Mn ×4 at 0.2442 0.2506 0.2519; neighbours 6 O at 1.88–1.93 Å
Mn ×1 at 0.5000 0.0000 0.5000; neighbours 6 O at 1.92 Å
Mn ×1 at 0.0000 0.5000 0.0000; neighbours 6 O at 1.90–1.94 Å
Co ×1 at 0.5000 0.5000 0.0000; neighbours 6 O at 2.03–2.08 Å
Co ×1 at 0.0000 0.0000 0.5000; neighbours 6 O at 1.91 Å
O ×2 at 0.4701 0.0000 0.2628; neighbours 3 Mn at 1.93 Å, 1 Li at 2.01 Å
O ×2 at 0.9821 0.5000 0.7620; neighbours 3 Mn at 1.93 Å, 1 Li at 1.96 Å
O ×2 at 0.0234 0.0000 0.2655; neighbours 1 Co at 1.91 Å, 2 Mn at 1.92 Å, 1 Li at 1.93 Å
O ×2 at 0.5404 0.5000 0.7457; neighbours 2 Mn at 1.89 Å, 1 Li at 1.91 Å, 1 Co at 2.08 Å
O ×4 at 0.2494 0.7783 0.4875; neighbours 1 Co at 1.92 Å, 2 Mn at 1.92 Å, 1 Li at 1.93 Å
O ×4 at 0.7654 0.2680 0.9797; neighbours 2 Mn at 1.88 Å, 1 Li at 1.92 Å, 1 Co at 2.03 Å
Volume 133.4 Å³ per formula unit, formation energy -27.47 eV per formula unit

Li4Fe5NbP6O24
Space group P1 (No. 1), 40 atoms in the conventional cell
Cell: a = 8.150 Å, b = 8.230 Å, c = 8.402 Å, α = 69.76 °, β = 68.69 °, γ = 61.80 °
Li ×1 at 0.7117 0.3753 0.8466; neighbours 5 O at 1.95–2.29 Å
Li ×1 at 0.2861 0.6189 0.0993; neighbours 4 O at 1.86–2.11 Å
Li ×1 at 0.6153 0.8985 0.2200; neighbours 4 O at 1.92–2.04 Å
Li ×1 at 0.9001 0.2854 0.1207; neighbours 4 O at 1.89–2.09 Å
Nb ×1 at 0.8830 0.8732 0.4488; neighbours 7 O at 2.01–2.26 Å
Fe ×1 at 0.1467 0.0264 0.8738; neighbours 5 O at 1.96–2.22 Å
Fe ×1 at 0.3151 0.2920 0.0286; neighbours 5 O at 1.99–2.27 Å
Fe ×1 at 0.4700 0.4239 0.6162; neighbours 4 O at 1.91–2.12 Å
Fe ×1 at 0.1729 0.1507 0.4921; neighbours 5 O at 1.94–2.22 Å
Fe ×1 at 0.6438 0.6596 0.0287; neighbours 6 O at 2.01–2.35 Å
P ×1 at 0.0672 0.4563 0.7371; neighbours 4 O at 1.53 Å
P ×1 at 0.4764 0.7777 0.6972; neighbours 4 O at 1.51–1.57 Å
P ×1 at 0.7536 0.0362 0.8272; neighbours 4 O at 1.50–1.56 Å
P ×1 at 0.2194 0.9335 0.2207; neighbours 4 O at 1.50–1.57 Å
P ×1 at 0.5425 0.2647 0.2723; neighbours 4 O at 1.51–1.56 Å
P ×1 at 0.9259 0.5248 0.2896; neighbours 4 O at 1.51–1.55 Å
O ×1 at 0.4242 0.7817 0.8953; neighbours 1 P at 1.57 Å, 1 Li at 2.11 Å, 2 Fe at 2.11–2.22 Å
O ×1 at 0.7312 0.8730 0.9721; neighbours 1 P at 1.50 Å, 1 Li at 1.99 Å, 1 Fe at 2.04 Å
O ×1 at 0.8785 0.4662 0.8756; neighbours 1 P at 1.54 Å, 2 Li at 1.95–2.09 Å, 1 Fe at 2.14 Å
O ×1 at 0.1655 0.2614 0.6897; neighbours 1 P at 1.54 Å, 2 Fe at 2.05–2.12 Å
O ×1 at 0.0341 0.6165 0.5762; neighbours 1 P at 1.53 Å, 1 Nb at 2.01 Å
O ×1 at 0.2089 0.4706 0.8075; neighbours 1 P at 1.54 Å, 2 Fe at 2.10 Å
O ×1 at 0.2827 0.8983 0.6490; neighbours 1 P at 1.53 Å, 2 Fe at 2.01–2.16 Å
O ×1 at 0.5543 0.5736 0.6821; neighbours 1 P at 1.52 Å, 1 Fe at 1.96 Å, 1 Li at 1.99 Å
O ×1 at 0.0958 0.0014 0.3901; neighbours 1 P at 1.53 Å, 1 Fe at 2.12 Å, 1 Nb at 2.26 Å
O ×1 at 0.5576 0.2102 0.8345; neighbours 1 P at 1.56 Å, 2 Fe at 2.04–2.12 Å, 1 Li at 2.29 Å
O ×1 at 0.1197 0.8198 0.2103; neighbours 1 P at 1.54 Å, 1 Li at 1.86 Å, 1 Nb at 2.22 Å
O ×1 at 0.4276 0.1569 0.2737; neighbours 1 P at 1.56 Å, 1 Li at 2.04 Å, 2 Fe at 2.22–2.27 Å
O ×1 at 0.6157 0.8703 0.5930; neighbours 1 P at 1.51 Å, 1 Nb at 2.08 Å
O ×1 at 0.8860 0.1038 0.8547; neighbours 1 P at 1.54 Å, 1 Fe at 1.96 Å, 1 Li at 2.00 Å
O ×1 at 0.4278 0.8212 0.2183; neighbours 1 P at 1.50 Å, 1 Li at 1.92 Å, 1 Fe at 2.15 Å
O ×1 at 0.8235 0.9945 0.6448; neighbours 1 P at 1.53 Å, 1 Nb at 2.01 Å
O ×1 at 0.4565 0.3579 0.4260; neighbours 1 P at 1.51 Å, 1 Fe at 1.91 Å
O ×1 at 0.7533 0.1224 0.2716; neighbours 1 P at 1.56 Å, 1 Li at 2.02 Å, 1 Nb at 2.13 Å
O ×1 at 0.7964 0.5048 0.2103; neighbours 1 P at 1.53 Å, 1 Li at 1.89 Å, 1 Fe at 2.01 Å
O ×1 at 0.9453 0.3788 0.4587; neighbours 1 P at 1.51 Å, 1 Fe at 1.94 Å
O ×1 at 0.8323 0.7277 0.3225; neighbours 1 P at 1.55 Å, 1 Li at 1.94 Å, 1 Nb at 2.10 Å
O ×1 at 0.1251 0.4919 0.1614; neighbours 1 P at 1.54 Å, 1 Li at 1.87 Å, 1 Fe at 1.99 Å
O ×1 at 0.1839 0.1101 0.0654; neighbours 1 P at 1.57 Å, 1 Li at 2.04 Å, 2 Fe at 2.11 Å
O ×1 at 0.5444 0.4128 0.0984; neighbours 1 P at 1.55 Å, 2 Li at 1.98–2.09 Å, 1 Fe at 2.35 Å
Volume 452.2 Å³ per formula unit, formation energy -93.60 eV per formula unit

LiO2
Space group P-1 (No. 2), 6 atoms in the conventional cell
Cell: a = 3.542 Å, b = 4.052 Å, c = 4.863 Å, α = 65.73 °, β = 74.97 °, γ = 72.89 °
Li ×2 at 0.2461 0.2154 0.2448; neighbours 5 O at 1.95–2.14 Å
O ×2 at 0.8689 0.7018 0.1645; neighbours 1 O at 1.33 Å, 2 Li at 1.98–2.01 Å
O ×2 at 0.1924 0.0285 0.7314; neighbours 1 O at 1.33 Å, 3 Li at 1.95–2.14 Å
Volume 30.0 Å³ per formula unit, formation energy -2.93 eV per formula unit